Crystal structures (computed, machine-learned potential, ±5 kJ/mol per atom)

HoCdIn
Space group P-3m1 (No. 164), 6 atoms in the conventional cell
Cell: a = 4.775 Å, c = 7.307 Å
Ho ×2; neighbours 6 In at 3.16–3.58 Å, 6 Cd at 3.16–3.37 Å, 8 Ho at 3.48–4.78 Å
Cd ×2; neighbours 3 Cd at 2.78 Å, 1 In at 3.08 Å, 6 Ho at 3.16–3.37 Å
In ×2; neighbours 3 In at 2.86 Å, 1 Cd at 3.08 Å, 6 Ho at 3.16–3.58 Å
Volume 72.1 Å³ per formula unit, formation energy -141 kJ/mol
Same arrangement of atoms: CeAgSn, NdAgPb, SmAgSn, SmCdIn

Ca2AgCd
Space group Fm-3m (No. 225), 16 atoms in the conventional cell
Cell: a = 7.507 Å
Ca ×8; neighbours 4 Cd at 3.25 Å, 4 Ag at 3.25 Å, 6 Ca at 3.75 Å
Cd ×4; neighbours 8 Ca at 3.25 Å
Ag ×4; neighbours 8 Ca at 3.25 Å
Volume 105.8 Å³ per formula unit, formation energy -91 kJ/mol
Same arrangement of atoms: Ac2AuSi, LiTm2In, Tm2OsHg, Nd2CdHg

Ca3Cr6Fe4O24
Space group P-1 (No. 2), 37 atoms in the conventional cell
Cell: a = 6.721 Å, b = 8.808 Å, c = 9.586 Å, α = 102.56 °, β = 106.41 °, γ = 105.36 °
Ca ×1; neighbours 6 O at 2.32–2.43 Å
Ca ×2; neighbours 7 O at 2.24–3.02 Å
Cr ×2; neighbours 4 O at 1.72–1.78 Å
Cr ×2; neighbours 4 O at 1.65–1.75 Å
Cr ×2; neighbours 4 O at 1.63–1.68 Å
Fe ×2; neighbours 6 O at 1.98–2.06 Å
Fe ×2; neighbours 5 O at 1.84–2.07 Å
O ×2; neighbours 1 Cr at 1.65 Å, 2 Ca at 2.43–2.51 Å
O ×2; neighbours 1 Cr at 1.66 Å, 2 Ca at 2.33 Å
O ×2; neighbours 1 Cr at 1.78 Å, 1 Fe at 1.98 Å, 2 Ca at 2.32–3.02 Å
O ×2; neighbours 1 Cr at 1.75 Å, 2 Fe at 2.03–2.06 Å
O ×2; neighbours 1 Cr at 1.68 Å, 1 Fe at 2.07 Å, 1 Ca at 2.50 Å
O ×2; neighbours 1 Cr at 1.72 Å, 1 Fe at 1.99 Å, 1 Ca at 2.24 Å
O ×2; neighbours 1 Cr at 1.74 Å, 1 Fe at 1.98 Å, 1 Ca at 2.32 Å
O ×2; neighbours 1 Cr at 1.68 Å, 1 Fe at 1.93 Å
O ×2; neighbours 1 Cr at 1.63 Å, 1 Fe at 2.02 Å
O ×2; neighbours 1 Cr at 1.74 Å, 1 Fe at 1.84 Å
O ×2; neighbours 1 Cr at 1.75 Å, 1 Fe at 1.89 Å, 1 Ca at 2.28 Å
O ×2; neighbours 1 Cr at 1.63 Å, 1 Fe at 2.07 Å
Volume 498.0 Å³ per formula unit, formation energy -7169 kJ/mol

Mg6YHfO8
Space group P4/mmm (No. 123), 16 atoms in the conventional cell
Cell: a = 4.375 Å, c = 8.819 Å
Y ×1; neighbours 6 O at 2.19–2.36 Å
Hf ×1; neighbours 6 O at 2.19–2.35 Å
Mg ×1; neighbours 6 O at 2.05–2.19 Å
Mg ×1; neighbours 6 O at 2.06–2.19 Å
Mg ×4; neighbours 6 O at 2.06–2.35 Å
O ×2; neighbours 5 Mg at 2.05–2.19 Å, 1 Y at 2.36 Å
O ×2; neighbours 5 Mg at 2.06–2.19 Å, 1 Hf at 2.35 Å
O ×2; neighbours 2 Hf at 2.19 Å, 2 Y at 2.19 Å, 2 Mg at 2.35 Å
O ×2; neighbours 6 Mg at 2.06–2.19 Å
Volume 168.8 Å³ per formula unit, formation energy -4305 kJ/mol
Same arrangement of atoms: Mg6MnVO8, Mg6ZnHfO8, Mg6CoSnO8, Mg6CdCuO8

ScZrCo2
Space group P4/mmm (No. 123), 4 atoms in the conventional cell
Cell: a = 4.474 Å, c = 3.159 Å
Zr ×1; neighbours 8 Co at 2.74 Å, 2 Zr at 3.16 Å, 4 Sc at 3.16 Å
Sc ×1; neighbours 8 Co at 2.74 Å, 2 Sc at 3.16 Å, 4 Zr at 3.16 Å
Co ×2; neighbours 4 Zr at 2.74 Å, 4 Sc at 2.74 Å, 6 Co at 3.16 Å
Volume 63.2 Å³ per formula unit, formation energy -144 kJ/mol
Same arrangement of atoms: Hf2MoPt, NbMoTc2, TaTc2Sn, Y2OsPd

Ce2WC2
Space group P4_2/mnm (No. 136), 20 atoms in the conventional cell
Cell: a = 5.714 Å, c = 10.324 Å
Ce ×8; neighbours 4 C at 2.49–2.63 Å, 10 Ce at 3.11–4.97 Å, 5 W at 3.30–3.55 Å
W ×4; neighbours 4 C at 2.09 Å, 1 W at 2.91 Å, 10 Ce at 3.30–3.55 Å
C ×4; neighbours 2 W at 2.09 Å, 4 Ce at 2.49–2.57 Å
C ×4; neighbours 2 W at 2.10 Å, 4 Ce at 2.63 Å
Volume 84.3 Å³ per formula unit, formation energy -176 kJ/mol
Same arrangement of atoms: Pr2WC2, Nd2WC2, Pr2MoC2, Nd2MoC2

Yb3Cd
Space group Fm-3m (No. 225), 16 atoms in the conventional cell
Cell: a = 7.950 Å
Yb ×8; neighbours 10 Yb at 3.44–3.98 Å, 4 Cd at 3.44 Å
Yb ×4; neighbours 8 Yb at 3.44 Å, 6 Cd at 3.98 Å
Cd ×4; neighbours 14 Yb at 3.44–3.98 Å
Volume 125.6 Å³ per formula unit, formation energy -30 kJ/mol
Same arrangement of atoms: Sr3Th, Tb3V, Cu3Sn, V3Os

Co7Ge4
Space group P-6m2 (No. 187), 11 atoms in the conventional cell
Cell: a = 3.957 Å, c = 9.915 Å
Co ×2; neighbours 5 Co at 2.36–2.57 Å, 6 Ge at 2.57–2.64 Å
Co ×2; neighbours 8 Co at 2.51–2.64 Å, 6 Ge at 2.57–2.61 Å
Co ×1; neighbours 5 Ge at 2.28–2.45 Å, 6 Co at 2.61 Å
Co ×2; neighbours 5 Ge at 2.29–2.60 Å, 6 Co at 2.57–2.64 Å
Ge ×2; neighbours 10 Co at 2.29–2.64 Å
Ge ×1; neighbours 8 Co at 2.36–2.57 Å
Ge ×1; neighbours 11 Co at 2.28–2.61 Å
Volume 134.5 Å³ per formula unit, formation energy -123 kJ/mol
Same arrangement of atoms: Mn7Sb4